# Crystal structure (computed, from a machine-learned potential, ±1.2 kcal/mol per atom)

### Mg6FeGa
Space group Amm2 (No. 38), 16 atoms in the conventional cell
Cell: a = 4.854 Å, b = 6.097 Å, c = 10.577 Å
Mg ×4 at 0.5000 0.2488 0.4170; neighbours 8 Mg at 3.01–3.06 Å, 2 Fe at 3.03–3.07 Å, 2 Ga at 3.05 Å
Mg ×4 at 0.0000 0.7570 0.0864; neighbours 8 Mg at 2.94–3.16 Å, 2 Fe at 2.97 Å, 2 Ga at 3.01 Å
Mg ×2 at 0.0000 0.0000 0.3266; neighbours 10 Mg at 2.94–3.16 Å, 2 Fe at 2.95 Å
Mg ×2 at 0.0000 0.5000 0.3303; neighbours 2 Ga at 2.97 Å, 10 Mg at 3.01–3.09 Å
Ga ×2 at 0.5000 0.5000 0.1679; neighbours 10 Mg at 2.97–3.06 Å, 2 Fe at 3.05 Å
Fe ×2 at 0.5000 0.0000 0.1688; neighbours 10 Mg at 2.95–3.07 Å, 2 Ga at 3.05 Å
Volume 156.5 Å³ per formula unit, formation energy 19 kcal/mol